## Bond lengths by coordination number (calculated)

bond   neighbours  average length, median (Å)  average length, middle 80% (Å)  crystals  example
Cu–Te  4           2.58                        2.55–2.60                       45        MnCu2SiTe4

| bond | neighbours | average length, median (Å) | average length, middle 80% (Å) | crystals | example |
| --- | --- | --- | --- | --- | --- |
| Cr–I | 6 | 2.92 | 2.71–2.94 | 9 | CsCrI3 |

bond	neighbours	average length, median (Å)	average length, middle 80% (Å)	crystals	example
Cs–N	3	3.12	2.99–3.18	4	CsMnN
Cs–N	4	3.12	2.93–3.30	13	Cs3BN2
Cs–N	6	3.16	3.13–3.24	7	Cs10Mo6N15
Cs–N	8	3.24	3.21–3.58	6	CsLiN2
Cs–N	12	3.69	3.47–3.83	18	Cs2LiIrC6N6

bond,neighbours,"average length, median (Å)","average length, middle 80% (Å)",crystals,example
Cs–Se,4,3.41,3.09–3.51,11,Cs2Se
Cs–Se,5,3.70,3.53–3.84,7,Cs2Se
Cs–Se,6,3.67,3.54–3.91,17,Cs3GeSe3
Cs–Se,7,3.70,3.60–3.82,9,Cs3Cu8Se6
Cs–Se,8,3.70,3.59–3.76,64,Cs2Ni3Se4
Cs–Se,9,3.76,3.68–3.86,21,Cs2Bi8Se13
Cs–Se,10,3.74,3.57–3.87,14,CsSb2Se4
Cs–Se,12,3.86,3.76–3.95,8,Cs2SnAs2Se9

| bond | neighbours | average length, median (Å) | average length, middle 80% (Å) | crystals | example |
| --- | --- | --- | --- | --- | --- |
| Cs–Cl | 6 | 3.17 | 3.14–3.19 | 36 | CsRb2ScCl6 |
| Cs–Cl | 8 | 3.49 | 3.45–3.57 | 34 | Cs3VH8Cl6O4 |
| Cs–Cl | 9 | 3.59 | 3.52–3.74 | 19 | Cs2CoCl4 |
| Cs–Cl | 10 | 3.57 | 3.54–3.70 | 25 | Cs2EuCl5 |
| Cs–Cl | 12 | 3.73 | 3.58–3.97 | 310 | Cs2HgAsCl6 |

bond	neighbours	average length, median (Å)	average length, middle 80% (Å)	crystals	example
Tl–Cl	4	2.43	2.43–3.41	5	TlCl2
Tl–Cl	6	2.93	2.55–3.27	74	Rb2TlGaCl6
Tl–Cl	7	3.29	3.24–3.40	10	Tl3PbCl5
Tl–Cl	8	3.28	3.23–3.40	24	TlCaCl3
Tl–Cl	9	3.40	3.36–3.49	7	TlGeCl3
Tl–Cl	10	3.40	3.32–3.47	7	TlNbCl6
Tl–Cl	12	3.48	3.39–3.53	15	TlCoCl3